## Relaxed crystal structures (computed, ±0.7 kcal/mol per atom)

### Mg2NiWO6
Space group P2_1/c (No. 14), 20 atoms in the conventional cell
Cell: a = 5.073 Å, b = 5.266 Å, c = 9.020 Å, β = 123.95 °
Mg ×4 at 0.7690 0.0553 0.2620; neighbours 6 O at 2.03–2.48 Å
Ni ×2 at 0.0000 0.0000 0.0000; neighbours 6 O at 1.99–2.10 Å
W ×2 at 0.5000 0.0000 0.5000; neighbours 6 O at 1.89–1.94 Å
O ×4 at 0.2524 0.3040 0.4188; neighbours 1 W at 1.91 Å, 2 Mg at 2.06–2.42 Å, 1 Ni at 2.07 Å
O ×4 at 0.8698 0.1763 0.5554; neighbours 1 W at 1.89 Å, 1 Ni at 1.99 Å, 2 Mg at 2.05–2.48 Å
O ×4 at 0.6092 0.4275 0.2386; neighbours 1 W at 1.94 Å, 2 Mg at 2.03–2.09 Å, 1 Ni at 2.10 Å
Volume 99.9 Å³ per formula unit, formation energy -547 kcal/mol

### Mg6NiYO8
Space group P4/mmm (No. 123), 16 atoms in the conventional cell
Cell: a = 4.277 Å, c = 9.049 Å
Y ×1 at 0.5000 0.5000 0.0000; neighbours 6 O at 2.14–2.18 Å
Mg ×1 at 0.0000 0.0000 0.0000; neighbours 6 O at 2.14–2.29 Å
Mg ×1 at 0.0000 0.0000 0.5000; neighbours 6 O at 2.14–2.24 Å
Mg ×4 at 0.5000 0.0000 0.2748; neighbours 6 O at 2.04–2.49 Å
Ni ×1 at 0.5000 0.5000 0.5000; neighbours 6 O at 2.14–2.34 Å
O ×2 at 0.5000 0.5000 0.2414; neighbours 4 Mg at 2.16 Å, 1 Y at 2.18 Å, 1 Ni at 2.34 Å
O ×2 at 0.0000 0.0000 0.2529; neighbours 6 Mg at 2.15–2.29 Å
O ×2 at 0.5000 0.0000 0.0000; neighbours 2 Y at 2.14 Å, 4 Mg at 2.14–2.49 Å
O ×2 at 0.5000 0.0000 0.5000; neighbours 4 Mg at 2.04–2.14 Å, 2 Ni at 2.14 Å
Volume 165.5 Å³ per formula unit, formation energy -1033 kcal/mol

### MgZn2Ni3O8
Space group C2/m (No. 12), 28 atoms in the conventional cell
Cell: a = 10.345 Å, b = 5.652 Å, c = 5.015 Å, β = 92.89 °
Mg ×2 at 0.5000 0.0000 0.5000; neighbours 6 O at 2.00–2.03 Å
Zn ×4 at 0.7592 0.0000 0.7177; neighbours 3 O at 1.87–1.95 Å
Ni ×2 at 0.0000 0.0000 0.5000; neighbours 6 O at 1.88–1.90 Å
Ni ×4 at 0.5000 0.7478 0.0000; neighbours 6 O at 1.88–2.10 Å
O ×4 at 0.9051 0.5000 0.1428; neighbours 1 Zn at 1.87 Å, 2 Ni at 1.89 Å, 1 Mg at 2.00 Å
O ×4 at 0.9104 0.0000 0.1596; neighbours 3 Ni at 1.88–1.90 Å
O ×8 at 0.6090 0.2688 0.3634; neighbours 2 Ni at 1.88–2.10 Å, 1 Zn at 1.95 Å, 1 Mg at 2.03 Å
Volume 146.4 Å³ per formula unit, formation energy -459 kcal/mol

### MgZn2Ni4O8
Space group Cm (No. 8), 30 atoms in the conventional cell
Cell: a = 9.871 Å, b = 5.803 Å, c = 6.256 Å, β = 124.85 °
Mg ×2 at 0.1232 0.0000 0.3742; neighbours 6 O at 2.00–2.08 Å
Zn ×2 at 0.4803 0.5000 0.9111; neighbours 4 O at 1.86–2.06 Å
Zn ×2 at 0.6268 0.0000 0.8763; neighbours 6 O at 2.03–2.20 Å
Ni ×2 at 0.2785 0.0000 0.8373; neighbours 4 O at 1.88–2.03 Å
Ni ×4 at 0.8747 0.2494 0.3765; neighbours 6 O at 1.85–2.17 Å
Ni ×2 at 0.1234 0.5000 0.3752; neighbours 6 O at 1.96–2.09 Å
O ×2 at 0.3719 0.0000 0.6277; neighbours 3 Ni at 1.99–2.15 Å, 1 Mg at 2.02 Å, 1 Zn at 2.07 Å
O ×4 at 0.1131 0.2475 0.6046; neighbours 3 Ni at 1.93–2.09 Å, 1 Mg at 2.08 Å, 1 Zn at 2.19 Å
O ×2 at 0.8821 0.5000 0.2004; neighbours 4 Ni at 1.85–1.97 Å
O ×2 at 0.3628 0.5000 0.5490; neighbours 3 Ni at 1.85–1.96 Å, 1 Zn at 1.86 Å
O ×4 at 0.1384 0.2517 0.1512; neighbours 2 Ni at 1.92–2.07 Å, 2 Zn at 2.04–2.20 Å, 1 Mg at 2.08 Å
O ×2 at 0.3773 0.5000 0.1202; neighbours 1 Mg at 2.00 Å, 2 Zn at 2.03–2.06 Å, 2 Ni at 2.17 Å
Volume 147.0 Å³ per formula unit, formation energy -496 kcal/mol

### MgZn2Ni4O8
Space group P1 (No. 1), 15 atoms in the conventional cell
Cell: a = 2.891 Å, b = 5.063 Å, c = 10.695 Å, α = 99.09 °, β = 91.36 °, γ = 105.23 °
Mg ×1 at 0.3915 0.6713 0.3775; neighbours 5 O at 1.97–2.10 Å
Zn ×1 at 0.5962 0.2095 0.7445; neighbours 4 O at 1.98–2.13 Å
Zn ×1 at 0.4439 0.9186 0.1729; neighbours 5 O at 1.98–2.21 Å
Ni ×1 at 0.1433 0.3597 0.0218; neighbours 5 O at 1.96–2.04 Å
Ni ×1 at 0.8205 0.7883 0.9211; neighbours 6 O at 1.84–2.26 Å
Ni ×1 at 0.1374 0.1749 0.4726; neighbours 6 O at 1.85–2.14 Å
Ni ×1 at 0.8921 0.6827 0.6103; neighbours 6 O at 1.98–2.23 Å
O ×1 at 0.7830 0.4205 0.4181; neighbours 3 Ni at 1.95–2.23 Å, 2 Mg at 1.98 Å
O ×1 at 0.2711 0.4057 0.6287; neighbours 3 Ni at 1.85–2.02 Å, 1 Zn at 2.06 Å
O ×1 at 0.1305 0.5202 0.8667; neighbours 3 Ni at 1.84–2.11 Å, 1 Zn at 2.13 Å
O ×1 at 0.7669 0.6417 0.0758; neighbours 3 Ni at 1.91–2.03 Å, 2 Zn at 2.05–2.21 Å
O ×1 at 0.9896 0.9162 0.3105; neighbours 1 Ni at 1.96 Å, 2 Zn at 2.00–2.14 Å, 2 Mg at 2.06–2.10 Å
O ×1 at 0.9584 0.9411 0.7733; neighbours 2 Ni at 1.87–1.98 Å, 2 Zn at 1.98–2.05 Å
O ×1 at 0.5240 0.0719 0.0132; neighbours 1 Zn at 1.98 Å, 4 Ni at 1.98–2.26 Å
O ×1 at 0.4848 0.9402 0.5374; neighbours 4 Ni at 1.94–2.19 Å, 1 Mg at 1.97 Å
Volume 148.8 Å³ per formula unit, formation energy -484 kcal/mol

### MgZn2Ni3O8
Space group P1 (No. 1), 14 atoms in the conventional cell
Cell: a = 5.011 Å, b = 5.224 Å, c = 5.864 Å, α = 113.02 °, β = 90.31 °, γ = 98.05 °
Mg ×1 at 0.2675 0.4061 0.6456; neighbours 5 O at 1.92–2.05 Å
Zn ×1 at 0.4245 0.6447 0.3444; neighbours 4 O at 1.89–2.11 Å
Zn ×1 at 0.7483 0.4535 0.8704; neighbours 6 O at 1.91–2.29 Å
Ni ×1 at 0.4811 0.9790 0.9791; neighbours 6 O at 1.82–1.94 Å
Ni ×1 at 0.9833 0.9958 0.2297; neighbours 6 O at 1.88–2.10 Å
Ni ×1 at 0.9847 0.9584 0.7182; neighbours 6 O at 1.85–2.17 Å
O ×1 at 0.8960 0.2050 0.5833; neighbours 2 Ni at 1.85–2.01 Å, 1 Zn at 1.91 Å, 1 Mg at 1.96 Å
O ×1 at 0.0748 0.7639 0.3956; neighbours 2 Ni at 1.86–1.92 Å, 1 Zn at 1.93 Å
O ×1 at 0.8390 0.1693 0.0293; neighbours 3 Ni at 1.89–1.93 Å, 1 Zn at 2.13 Å
O ×1 at 0.1318 0.7567 0.8893; neighbours 3 Ni at 1.91–2.10 Å, 1 Mg at 2.04 Å, 1 Zn at 2.29 Å
O ×1 at 0.5887 0.7133 0.6835; neighbours 2 Ni at 1.89–2.17 Å, 2 Zn at 2.03–2.27 Å, 1 Mg at 2.05 Å
O ×1 at 0.6380 0.7766 0.1363; neighbours 2 Ni at 1.88 Å, 2 Zn at 1.89–1.95 Å
O ×1 at 0.3728 0.2012 0.8329; neighbours 2 Ni at 1.82–2.11 Å, 1 Mg at 1.92 Å, 1 Zn at 2.10 Å
O ×1 at 0.3333 0.2146 0.2814; neighbours 2 Ni at 1.91–1.94 Å, 1 Mg at 2.02 Å, 1 Zn at 2.11 Å
Volume 139.6 Å³ per formula unit, formation energy -440 kcal/mol